Lowest-energy products of mixtures of solids, 0 K (calculated, machine-learned potential)

RbCl + Hg: no products of lower energy found
ZnF2 + XeF4: no products of lower energy found
Tm2O3 + Bi: no products of lower energy found
Np2Se5 + Bi2Se3: no products of lower energy found
HgTe + RuTe2: no products of lower energy found
ZnI2 + Pb: no products of lower energy found


RbFeCl3 polymorphs (±3 kJ/mol)

a) P6_3/mmc, 125.0 Å³ per formula unit, relative energy 0.0 kJ/mol; a = 6.985 Å, c = 5.916 Å
   Rb (0.667, 0.333, 0.250): 12 Cl at 3.49–3.61 Å
   Fe (0.000, 0.000, 0.500): 6 Cl at 2.46 Å
   Cl (0.326, 0.163, 0.750): 2 Fe at 2.46 Å, 4 Rb at 3.49–3.61 Å
b) Pm-3m, 120.0 Å³ per formula unit, relative energy 9.7 kJ/mol; a = 4.933 Å
   Rb (0.500, 0.500, 0.500): 12 Cl at 3.49 Å
   Fe (0.000, 0.000, 0.000): 6 Cl at 2.47 Å
   Cl (0.500, 0.000, 0.000): 2 Fe at 2.47 Å, 4 Rb at 3.49 Å


RbKCl2 polymorphs (±7 meV/atom)

a) R-3m, 129.4 Å³ per formula unit, energy above the lowest 0 meV/atom
   K: 6 Cl at 3.13 Å
   Rb: 6 Cl at 3.24 Å
   Cl: 3 K at 3.13 Å, 3 Rb at 3.24 Å

b) P4/mmm, 110.4 Å³ per formula unit, energy above the lowest 39 meV/atom
   K: 8 Cl at 3.30 Å
   Rb: 8 Cl at 3.30 Å
   Cl: 4 K at 3.30 Å, 4 Rb at 3.30 Å


Rb3ZCl6 (Fm-3m), Z = La, Ce, Nd, Sm, Gd, Tb, Dy and Tm (±0.7 kcal/mol per atom)

- Rb3LaCl6: a 11.567 Å, volume per formula unit 386.9 Å³, Z–Cl distance 2.75 Å, formation energy -545 kcal/mol
- Rb3CeCl6: a 11.502 Å, volume per formula unit 380.4 Å³, Z–Cl distance 2.72 Å, formation energy -545 kcal/mol
- Rb3NdCl6: a 11.432 Å, volume per formula unit 373.5 Å³, Z–Cl distance 2.69 Å, formation energy -544 kcal/mol
- Rb3SmCl6: a 11.362 Å, volume per formula unit 366.7 Å³, Z–Cl distance 2.66 Å, formation energy -545 kcal/mol
- Rb3GdCl6: a 11.329 Å, volume per formula unit 363.5 Å³, Z–Cl distance 2.64 Å, formation energy -546 kcal/mol
- Rb3TbCl6: a 11.294 Å, volume per formula unit 360.1 Å³, Z–Cl distance 2.62 Å, formation energy -549 kcal/mol
- Rb3DyCl6: a 11.266 Å, volume per formula unit 357.4 Å³, Z–Cl distance 2.61 Å, formation energy -551 kcal/mol
- Rb3TmCl6: a 11.196 Å, volume per formula unit 350.8 Å³, Z–Cl distance 2.58 Å, formation energy -552 kcal/mol


Solid-state reactions, energies at 0 K

2 RbCl + SrBr2 ⟶ 2 RbBr + SrCl2   -32 ± 5 kJ/mol
3 MgS + 2 GaI3 ⟶ 3 MgI2 + Ga2S3   -61 ± 30 kJ/mol
2 AgF + BeTe ⟶ Ag2Te + BeF2   -552 ± 17 kJ/mol
4 ScN + 3 ZrO2 ⟶ 2 Sc2O3 + Zr3N4   -34 ± 60 kJ/mol
2 Li2O + HfSe2 ⟶ 2 Li2Se + HfO2   -317 ± 30 kJ/mol
Sc2O3 + 2 LaF3 ⟶ 2 ScF3 + La2O3   274 ± 20 kJ/mol
3 BaS + Sc2Te3 ⟶ 3 BaTe + Sc2S3   -174 ± 30 kJ/mol
4 KCl + ZrBr4 ⟶ 4 KBr + ZrCl4   -92 ± 9 kJ/mol


Rb2KMCl6 (Fm-3m), M = La, Sm, Gd, Tb, Er and Tm (±0.03 eV per atom)

| compound | a (Å) | energy of formation (eV per formula unit) |
| --- | --- | --- |
| Rb2KLaCl6 | 11.313 | -23.88 |
| Rb2KSmCl6 | 11.125 | -23.92 |
| Rb2KGdCl6 | 11.082 | -23.96 |
| Rb2KTbCl6 | 11.047 | -24.05 |
| Rb2KErCl6 | 10.976 | -24.27 |
| Rb2KTmCl6 | 10.951 | -24.22 |


Solid-state reactions, energies at 0 K

2 RbCl + BaCl2 = Rb2BaCl4   3 ± 5 kJ/mol
2 P2O5 + SnO2 = SnP4O12   -147 ± 30 kJ/mol
MnS + 2 Ho2S3 = Ho4MnS7   18 ± 30 kJ/mol
Cs2S + 4 Sb2S3 = Cs2Sb8S13   -199 ± 50 kJ/mol
Ta3N5 + 2 Mg3N2 = 3 Mg2TaN3   -300 ± 60 kJ/mol
Cr2S3 + Sm2S3 = 2 SmCrS3   -18 ± 20 kJ/mol
6 HgS + K2S = K2Hg6S7   -102 ± 30 kJ/mol
V2O5 + ZrO2 = ZrV2O7   29 ± 16 kJ/mol
PCl5 + SeCl4 = PSeCl9   -12 ± 30 kJ/mol
3 BaS + SiS2 = Ba3SiS5   -140 ± 20 kJ/mol


2 RbCl + SrF2 → 2 RbF + SrCl2   151 ± 5 kJ/mol
Cs2O + 2 AgI → 2 CsI + Ag2O   -267 ± 11 kJ/mol
3 CaO + Zn3N2 → Ca3N2 + 3 ZnO   465 ± 40 kJ/mol
Al2S3 + 2 YN → 2 AlN + Y2S3   -423 ± 30 kJ/mol
3 Ag2Te + Sr3N2 → 2 Ag3N + 3 SrTe   -148 ± 50 kJ/mol
SrSe + BaS → SrS + BaSe   -9 ± 12 kJ/mol


4 RbCl + HfF4 -> 4 RbF + HfCl4   4.68 ± 0.09 eV
2 CsBr + MgCl2 -> 2 CsCl + MgBr2   0.45 ± 0.05 eV
AlI3 + YF3 -> AlF3 + YI3   -1.13 ± 0.06 eV
2 KCl + BeBr2 -> 2 KBr + BeCl2   -0.48 ± 0.05 eV
3 SrSe + 2 AlCl3 -> 3 SrCl2 + Al2Se3   -2.29 ± 0.4 eV
3 SrS + 2 ScI3 -> 3 SrI2 + Sc2S3   -3.42 ± 0.3 eV
6 CsF + Lu2Te3 -> 3 Cs2Te + 2 LuF3   -3.49 ± 0.5 eV
3 K2Te + Nd2O3 -> 3 K2O + Nd2Te3   9.89 ± 0.4 eV
Al2Te3 + Ga2S3 -> Al2S3 + Ga2Te3   -1.50 ± 0.3 eV
2 Y2Te3 + 3 ZrI4 -> 4 YI3 + 3 ZrTe2   -3.09 ± 0.8 eV


Coordination of Rb by Cl alone, 497 crystal sites

neighbours,share
6,13%
8,13%
9,11%
10,9%
12,51%
other,3%